Relaxed crystal structure (computed, ±0.7 kcal/mol per atom)

Cs6Ho21Te34Cl
Space group C2/m (No. 12), 124 atoms in the conventional cell
Cell: a = 18.758 Å, b = 21.442 Å, c = 14.256 Å, β = 128.65 °
Cs ×8 at 0.4247 0.6178 0.2782
Cs ×4 at 0.7808 0.0000 0.4253
Ho ×4 at 0.5000 0.1995 0.0000
Ho ×8 at 0.2523 0.7940 0.2499
Ho ×8 at 0.6286 0.2016 0.3772
Ho ×4 at 0.5000 0.4019 0.0000
Ho ×8 at 0.3677 0.8985 0.1107
Ho ×4 at 0.5000 0.8984 0.5000
Ho ×2 at 0.5000 0.0000 0.0000
Ho ×4 at 0.2444 0.0000 0.2519
Te ×4 at 0.6911 0.0000 0.0706
Te ×4 at 0.0589 0.0000 0.1896
Te ×8 at 0.1873 0.8998 0.0659
Te ×8 at 0.6867 0.2007 0.0619
Te ×8 at 0.5648 0.3006 0.1884
Te ×8 at 0.4389 0.8012 0.3109
Te ×8 at 0.3159 0.6967 0.4422
Te ×8 at 0.3134 0.8987 0.4380
Te ×8 at 0.5599 0.0989 0.1887
Te ×4 at 0.4335 0.0000 0.3092
Cl ×2 at 0.0000 0.0000 0.5000
Volume 2239.0 Å³ per formula unit, formation energy -2411 kcal/mol

Relaxed crystal structure (±5 kJ/mol per atom)

CoH6Se2O8
Space group P2_1/c (No. 14), 34 atoms in the conventional cell
Cell: a = 7.087 Å, b = 6.869 Å, c = 8.322 Å, β = 119.15 °
Co ×2 at 0.0000 0.5000 0.0000
H ×4 at 0.4967 0.5271 0.7640
H ×4 at 0.8794 0.7857 0.1206
H ×4 at 0.7904 0.8353 0.9130
Se ×4 at 0.3257 0.7312 0.8806
O ×4 at 0.0781 0.6714 0.8388
O ×4 at 0.2831 0.9244 0.7456
O ×4 at 0.3471 0.5447 0.7414
O ×4 at 0.8005 0.7308 0.9957
Volume 176.9 Å³ per formula unit, formation energy -1771 kJ/mol